# Crystal structures (calculated, from a machine-learned potential, ±1.2 kcal/mol per atom)

ErAg2Cd
Space group Fm-3m (No. 225), 16 atoms in the conventional cell
Cell: a = 6.852 Å
Er ×4 at 0.0000 0.5000 0.5000; neighbours 8 Ag at 2.97 Å, 6 Cd at 3.43 Å
Cd ×4 at 0.5000 0.5000 0.5000; neighbours 8 Ag at 2.97 Å, 6 Er at 3.43 Å
Ag ×8 at 0.7500 0.7500 0.7500; neighbours 4 Cd at 2.97 Å, 4 Er at 2.97 Å, 6 Ag at 3.43 Å
Volume 80.4 Å³ per formula unit, formation energy -26 kcal/mol

---

EuAg2Cd
Space group Fm-3m (No. 225), 16 atoms in the conventional cell
Cell: a = 7.136 Å
Eu ×4 at 0.0000 0.0000 0.5000; neighbours 8 Ag at 3.09 Å, 6 Cd at 3.57 Å
Cd ×4 at 0.0000 0.0000 0.0000; neighbours 8 Ag at 3.09 Å, 6 Eu at 3.57 Å
Ag ×8 at 0.7500 0.2500 0.7500; neighbours 4 Eu at 3.09 Å, 4 Cd at 3.09 Å, 6 Ag at 3.57 Å
Volume 90.8 Å³ per formula unit, formation energy -17 kcal/mol

---

EuAgCd
Space group C2/m (No. 12), 12 atoms in the conventional cell
Cell: a = 11.006 Å, b = 4.820 Å, c = 7.604 Å, β = 130.06 °
Eu ×4 at 0.0525 0.5000 0.8041; neighbours 6 Ag at 3.24–3.76 Å, 6 Cd at 3.41–3.51 Å, 6 Eu at 3.83–4.82 Å
Cd ×4 at 0.3300 0.5000 0.3962; neighbours 3 Ag at 2.82–2.94 Å, 1 Cd at 2.98 Å, 6 Eu at 3.41–3.51 Å
Ag ×4 at 0.1574 0.0000 0.2061; neighbours 1 Ag at 2.80 Å, 3 Cd at 2.82–2.94 Å, 6 Eu at 3.24–3.76 Å
Volume 77.2 Å³ per formula unit, formation energy -21 kcal/mol

---

AgCd3Zr3F20
Space group P6_3/m (No. 176), 54 atoms in the conventional cell
Cell: a = 10.514 Å, c = 8.331 Å
Zr ×6 at 0.7225 0.1369 0.7500; neighbours 7 F at 1.99–2.10 Å
Cd ×6 at 0.4341 0.2700 0.2500; neighbours 7 F at 2.18–2.44 Å
Ag ×2 at 0.0000 0.0000 0.7500; neighbours 5 F at 2.08–2.30 Å
F ×6 at 0.5504 0.1841 0.7500; neighbours 2 Zr at 2.10 Å
F ×12 at 0.1444 0.4245 0.4886; neighbours 1 Zr at 1.99 Å, 1 Cd at 2.18 Å
F ×6 at 0.9645 0.1987 0.2500; neighbours 1 Zr at 2.08 Å, 1 Ag at 2.30 Å, 1 Cd at 2.31 Å
F ×6 at 0.7197 0.9452 0.2500; neighbours 1 Zr at 2.04 Å, 1 Cd at 2.25 Å
F ×2 at 0.0000 0.0000 0.5000; neighbours 2 Ag at 2.08 Å
F ×6 at 0.4137 0.4739 0.7500; neighbours 1 Zr at 2.07 Å, 2 Cd at 2.35–2.44 Å
F ×2 at 0.3333 0.6667 0.7500; neighbours 3 Cd at 2.19 Å
Volume 398.7 Å³ per formula unit, formation energy -1958 kcal/mol

---

AgCd2GaSe2S2
Space group Pm (No. 6), 8 atoms in the conventional cell
Cell: a = 6.772 Å, b = 4.038 Å, c = 7.249 Å, β = 90.95 °
Cd ×1 at 0.0460 0.5000 0.8208; neighbours 2 S at 2.43–2.75 Å, 2 Se at 2.64 Å
Cd ×1 at 0.5114 0.5000 0.1648; neighbours 2 S at 2.41–2.65 Å, 2 Se at 2.60 Å
Ga ×1 at 0.0211 0.0000 0.3300; neighbours 2 Se at 2.36–2.39 Å, 2 S at 2.44 Å
Ag ×1 at 0.5102 0.0000 0.6837; neighbours 2 S at 2.45 Å, 2 Se at 2.60 Å
Se ×1 at 0.3700 0.0000 0.3469; neighbours 1 Ga at 2.36 Å, 2 Cd at 2.60 Å, 1 Ag at 2.60 Å
Se ×1 at 0.8898 0.0000 0.6338; neighbours 1 Ga at 2.39 Å, 1 Ag at 2.60 Å, 2 Cd at 2.64 Å
S ×1 at 0.4035 0.5000 0.8461; neighbours 2 Cd at 2.41 Å, 2 Ag at 2.45 Å
S ×1 at 0.9031 0.5000 0.1738; neighbours 2 Ga at 2.44 Å, 2 Cd at 2.65–2.75 Å
Volume 198.2 Å³ per formula unit, formation energy -109 kcal/mol

---

AgCd2GaSe2S2
Space group Cm (No. 8), 16 atoms in the conventional cell
Cell: a = 14.989 Å, b = 4.033 Å, c = 7.226 Å, β = 116.37 °
Cd ×2 at 0.6696 0.5000 0.4992; neighbours 3 Se at 2.54–2.70 Å, 1 S at 2.55 Å
Cd ×2 at 0.6916 0.0000 0.0536; neighbours 1 S at 2.50 Å, 3 Se at 2.53–2.63 Å
Ga ×2 at 0.9376 0.5000 0.0789; neighbours 3 S at 2.24–2.42 Å, 1 Se at 2.42 Å
Ag ×2 at 0.9532 0.0000 0.6199; neighbours 3 S at 2.54–2.62 Å, 1 Se at 2.62 Å
Se ×2 at 0.7579 0.0000 0.4422; neighbours 3 Cd at 2.53–2.54 Å, 1 Ag at 2.62 Å
Se ×2 at 0.7575 0.5000 0.9155; neighbours 1 Ga at 2.42 Å, 3 Cd at 2.63–2.70 Å
S ×2 at 0.5055 0.0000 0.8590; neighbours 1 Ga at 2.24 Å, 1 Cd at 2.50 Å, 2 Ag at 2.54 Å
S ×2 at 0.9811 0.0000 0.2861; neighbours 2 Ga at 2.42 Å, 1 Cd at 2.55 Å, 1 Ag at 2.62 Å
Volume 195.7 Å³ per formula unit, formation energy -115 kcal/mol

---

Ag2CdGaSe4
Space group Pmn2_1 (No. 31), 16 atoms in the conventional cell
Cell: a = 7.819 Å, b = 7.449 Å, c = 6.952 Å
Cd ×2 at 0.0000 0.8521 0.4995; neighbours 4 Se at 2.60–2.65 Å
Ga ×2 at 0.0000 0.1783 0.0025; neighbours 4 Se at 2.38–2.43 Å
Ag ×4 at 0.2607 0.3257 0.5181; neighbours 4 Se at 2.58–2.63 Å
Se ×2 at 0.0000 0.8747 0.8801; neighbours 1 Ga at 2.42 Å, 2 Ag at 2.58 Å, 1 Cd at 2.65 Å
Se ×4 at 0.2415 0.3420 0.8911; neighbours 1 Ga at 2.38 Å, 1 Cd at 2.60 Å, 2 Ag at 2.60–2.63 Å
Se ×2 at 0.0000 0.1754 0.3520; neighbours 1 Ga at 2.43 Å, 2 Ag at 2.60 Å, 1 Cd at 2.62 Å
Volume 202.4 Å³ per formula unit, formation energy -74 kcal/mol

---

AgCd2GaSe4
Space group Pm (No. 6), 8 atoms in the conventional cell
Cell: a = 6.914 Å, b = 4.139 Å, c = 7.382 Å, β = 90.53 °
Cd ×1 at 0.0053 0.0000 0.8300; neighbours 4 Se at 2.51–2.77 Å
Cd ×1 at 0.4596 0.0000 0.1814; neighbours 4 Se at 2.53–2.84 Å
Ga ×1 at 0.4795 0.5000 0.6594; neighbours 4 Se at 2.37–2.54 Å
Ag ×1 at 0.9810 0.5000 0.3318; neighbours 4 Se at 2.55–2.60 Å
Se ×1 at 0.6054 0.0000 0.8228; neighbours 2 Ga at 2.54 Å, 2 Cd at 2.77–2.84 Å
Se ×1 at 0.0944 0.0000 0.1606; neighbours 2 Cd at 2.51–2.53 Å, 2 Ag at 2.55 Å
Se ×1 at 0.1362 0.5000 0.6541; neighbours 1 Ga at 2.37 Å, 1 Ag at 2.60 Å, 2 Cd at 2.61 Å
Se ×1 at 0.6075 0.5000 0.3599; neighbours 1 Ga at 2.39 Å, 1 Ag at 2.59 Å, 2 Cd at 2.65 Å
Volume 211.2 Å³ per formula unit, formation energy -106 kcal/mol